## Crystal structures (computed, machine-learned potential, ±0.03 eV per atom)

ZnHo2Te2S2O14
Space group P-1 (No. 2), 21 atoms in the conventional cell
Cell: a = 5.214 Å, b = 7.776 Å, c = 8.022 Å, α = 63.91 °, β = 73.16 °, γ = 85.16 °
Ho ×2; neighbours 8 O at 2.24–2.52 Å
Zn ×1; neighbours 6 O at 2.02–2.12 Å
Te ×2; neighbours 3 O at 1.87–1.89 Å
S ×2; neighbours 4 O at 1.46–1.49 Å
O ×2; neighbours 1 S at 1.47 Å, 1 Ho at 2.43 Å
O ×2; neighbours 1 S at 1.46 Å, 1 Zn at 2.10 Å
O ×2; neighbours 1 S at 1.47 Å, 1 Ho at 2.31 Å
O ×2; neighbours 1 S at 1.49 Å, 2 Ho at 2.40–2.52 Å
O ×2; neighbours 1 Te at 1.87 Å, 2 Ho at 2.30–2.32 Å
O ×2; neighbours 1 Te at 1.87 Å, 1 Zn at 2.12 Å, 1 Ho at 2.24 Å
O ×2; neighbours 1 Te at 1.89 Å, 1 Zn at 2.02 Å, 1 Ho at 2.46 Å
Volume 279.3 Å³ per formula unit, formation energy -45.84 eV per formula unit

HoSbO4
Space group P2_1/c (No. 14), 24 atoms in the conventional cell
Cell: a = 7.518 Å, b = 5.316 Å, c = 7.436 Å, β = 98.73 °
Ho ×4; neighbours 8 O at 2.20–2.86 Å
Sb ×4; neighbours 6 O at 1.93–2.01 Å
O ×4; neighbours 2 Sb at 1.97–2.01 Å, 1 Ho at 2.52 Å
O ×4; neighbours 2 Sb at 1.97–2.00 Å, 1 Ho at 2.30 Å
O ×4; neighbours 1 Sb at 1.99 Å, 3 Ho at 2.23–2.52 Å
O ×4; neighbours 1 Sb at 1.93 Å, 3 Ho at 2.20–2.86 Å
Volume 73.4 Å³ per formula unit, formation energy -16.30 eV per formula unit

HoSbO3
Space group Pm-3m (No. 221), 5 atoms in the conventional cell
Cell: a = 4.148 Å
Ho ×1; neighbours 12 O at 2.93 Å
Sb ×1; neighbours 6 O at 2.07 Å
O ×3; neighbours 2 Sb at 2.07 Å, 4 Ho at 2.93 Å
Volume 71.4 Å³ per formula unit, formation energy -9.00 eV per formula unit
Same arrangement of atoms: YbCrO3, CuYbO3, CsKO3, CsCdBr3

Ho2Sb2O7
Space group P3_1 (No. 144), 66 atoms in the conventional cell
Cell: a = 7.436 Å, c = 18.300 Å
Ho ×3; neighbours 8 O at 2.17–2.80 Å
Ho ×3; neighbours 8 O at 2.18–3.00 Å
Ho ×3; neighbours 7 O at 2.17–2.42 Å
Ho ×3; neighbours 7 O at 2.18–2.93 Å
Sb ×3; neighbours 5 O at 2.01–2.38 Å
Sb ×3; neighbours 4 O at 1.97–2.37 Å
Sb ×3; neighbours 6 O at 1.92–2.01 Å
Sb ×3; neighbours 6 O at 1.94–2.00 Å
O ×3; neighbours 1 Sb at 1.97 Å, 3 Ho at 2.19–2.46 Å
O ×3; neighbours 2 Sb at 1.99–2.12 Å, 2 Ho at 2.60–2.63 Å
O ×3; neighbours 1 Sb at 1.95 Å, 2 Ho at 2.22–2.36 Å
O ×3; neighbours 2 Sb at 1.94–1.96 Å, 1 Ho at 2.56 Å
O ×3; neighbours 1 Sb at 2.01 Å, 3 Ho at 2.35–2.52 Å
O ×3; neighbours 1 Sb at 1.92 Å, 2 Ho at 2.17–2.80 Å
O ×3; neighbours 2 Sb at 2.01–2.16 Å, 2 Ho at 2.42–2.62 Å
O ×3; neighbours 1 Sb at 2.15 Å, 3 Ho at 2.18–2.36 Å
O ×3; neighbours 2 Sb at 2.00–2.35 Å, 2 Ho at 2.26–2.35 Å
O ×3; neighbours 2 Sb at 1.99–2.07 Å, 2 Ho at 2.28–2.93 Å
O ×3; neighbours 3 Sb at 1.99–2.37 Å, 1 Ho at 3.00 Å
O ×3; neighbours 3 Ho at 2.17–2.25 Å
O ×3; neighbours 1 Sb at 1.95 Å, 2 Ho at 2.27–2.39 Å
O ×3; neighbours 2 Sb at 2.00–2.38 Å, 2 Ho at 2.29–2.35 Å
Volume 146.0 Å³ per formula unit, formation energy -29.37 eV per formula unit
Same arrangement of atoms: Dy2Sb2O7, Er2Sb2O7

Ho2Sb2O7
Space group Ima2 (No. 46), 44 atoms in the conventional cell
Cell: a = 7.482 Å, b = 7.060 Å, c = 10.720 Å
Ho ×4; neighbours 7 O at 2.22–2.42 Å
Ho ×4; neighbours 8 O at 2.20–2.66 Å
Sb ×4; neighbours 6 O at 1.95–2.03 Å
Sb ×4; neighbours 4 O at 1.98–2.45 Å
O ×8; neighbours 1 Sb at 1.95 Å, 2 Ho at 2.34–2.38 Å
O ×4; neighbours 3 Ho at 2.20–2.22 Å, 1 Sb at 2.45 Å
O ×8; neighbours 2 Sb at 2.03–2.06 Å, 2 Ho at 2.36–2.66 Å
O ×4; neighbours 1 Sb at 1.98 Å, 3 Ho at 2.24–2.48 Å
O ×4; neighbours 2 Sb at 1.95 Å, 1 Ho at 2.42 Å
Volume 141.6 Å³ per formula unit, formation energy -29.62 eV per formula unit

HoSbO4
Space group P-1 (No. 2), 24 atoms in the conventional cell
Cell: a = 5.319 Å, b = 7.437 Å, c = 7.522 Å, α = 81.17 °, β = 88.40 °, γ = 89.78 °
Ho ×2; neighbours 8 O at 2.23–2.65 Å
Ho ×2; neighbours 8 O at 2.18–3.07 Å
Sb ×2; neighbours 6 O at 1.92–2.01 Å
Sb ×2; neighbours 6 O at 1.94–2.01 Å
O ×2; neighbours 2 Sb at 1.96–2.01 Å, 1 Ho at 2.60 Å
O ×2; neighbours 2 Sb at 1.96–1.99 Å, 1 Ho at 2.31 Å
O ×2; neighbours 2 Sb at 1.98–2.00 Å, 1 Ho at 2.29 Å
O ×2; neighbours 2 Sb at 1.97–2.01 Å, 1 Ho at 2.45 Å
O ×2; neighbours 1 Sb at 1.99 Å, 3 Ho at 2.22–2.52 Å
O ×2; neighbours 1 Sb at 2.00 Å, 3 Ho at 2.24–2.53 Å
O ×2; neighbours 1 Sb at 1.92 Å, 3 Ho at 2.18–3.07 Å
O ×2; neighbours 1 Sb at 1.94 Å, 3 Ho at 2.23–2.65 Å
Volume 73.5 Å³ per formula unit, formation energy -16.30 eV per formula unit